## Solid-state reactions, energies at 0 K (calculated)

5 MoO3 + Gd2O3 ⟶ Gd2Mo5O18
Formation energies (kcal/mol): MoO3 -179.97; Gd2O3 -439.56; Gd2Mo5O18 -1374.99.
ΔE = 1×(-1374.99) − 5×(-179.97) − 1×(-439.56) ≈ -36 ± 10 kcal/mol

2 BaS + CdS ⟶ Ba2CdS3
Formation energies (kcal/mol): BaS -113; CdS -37; Ba2CdS3 -267.
ΔE = 1×(-267) − 2×(-113) − 1×(-37) = -4 ± 3 kcal/mol

UO3 + 3 BaO ⟶ Ba3UO6
Formation energies (kcal/mol): UO3 -297.0; BaO -132.1; Ba3UO6 -737.6.
ΔE = 1×(-737.6) − 1×(-297.0) − 3×(-132.1) ≈ -44 ± 4 kcal/mol

2 MnO + CdO ⟶ CdMn2O3
Formation energies (kcal/mol): MnO -94; CdO -61; CdMn2O3 -247.
ΔE = 1×(-247) − 2×(-94) − 1×(-61) = 2 ± 2 kcal/mol

CeN + GdN ⟶ CeGdN2
Formation energies (kcal/mol): CeN -73.6; GdN -80.6; CeGdN2 -152.9.
ΔE = 1×(-152.9) − 1×(-73.6) − 1×(-80.6) ≈ 1 ± 3 kcal/mol

4 MoO3 + Y2O3 ⟶ Y2Mo4O15
Formation energies (kcal/mol): MoO3 -180; Y2O3 -460; Y2Mo4O15 -1219.
ΔE = 1×(-1219) − 4×(-180) − 1×(-460) = -39 ± 8 kcal/mol